Polymorphs of Cr3P4O16 (computed, from a machine-learned potential, ±7 meV/atom)

A) C2, 313.9 Å³ per formula unit, energy above the lowest 0 meV/atom; a = 19.119 Å, b = 6.248 Å, c = 10.512 Å, β = 91.0 °
   Cr: 6 O at 1.75–2.03 Å
   P: 4 O at 1.45–1.60 Å
   O: 1 P at 1.45–1.60 Å, 0 to 2 Cr at 1.75–2.03 Å

B) P2_1, 271.5 Å³ per formula unit, energy above the lowest 30 meV/atom; a = 7.326 Å, b = 7.506 Å, c = 9.907 Å, β = 94.6 °
   Cr: 5 to 6 O at 1.74–2.24 Å
   P: 4 O at 1.45–1.65 Å
   O: 1 P at 1.45–1.65 Å, 0 to 2 Cr at 1.74–2.24 Å

C) P1, 271.2 Å³ per formula unit, energy above the lowest 32 meV/atom; a = 7.435 Å, b = 8.569 Å, c = 12.797 Å, α = 86.3 °, β = 89.8 °, γ = 89.8 °
   Cr: 5 to 6 O at 1.73–2.30 Å
   P: 4 O at 1.44–1.64 Å
   O: 1 P at 1.44–1.64 Å, 0 to 2 Cr at 1.73–2.30 Å

---

Crystal structure (±0.03 eV/atom)

### Li6Cr9P8O32
Space group P-1 (No. 2), 55 atoms in the conventional cell
Cell: a = 8.764 Å, b = 8.806 Å, c = 8.988 Å, α = 99.34 °, β = 111.93 °, γ = 102.02 °
Li ×2 at 0.8910 0.6421 0.0038; neighbours 5 O at 1.97–2.47 Å
Li ×2 at 0.2793 0.9550 0.7304; neighbours 5 O at 2.00–2.45 Å
Li ×2 at 0.7093 0.6952 0.6604; neighbours 4 O at 1.87–2.11 Å
Cr ×2 at 0.7188 0.2128 0.9367; neighbours 5 O at 2.02–2.35 Å
Cr ×2 at 0.1246 0.2841 0.5675; neighbours 5 O at 1.98–2.32 Å
Cr ×2 at 0.3110 0.6608 0.5681; neighbours 5 O at 2.00–2.47 Å
Cr ×1 at 0.5000 0.0000 0.5000; neighbours 4 O at 2.07–2.09 Å
Cr ×1 at 0.0000 0.0000 0.0000; neighbours 4 O at 1.99–2.13 Å
Cr ×1 at 0.5000 0.5000 0.0000; neighbours 4 O at 2.01–2.06 Å
P ×2 at 0.9664 0.4117 0.2783; neighbours 4 O at 1.52–1.57 Å
P ×2 at 0.3796 0.1532 0.0823; neighbours 4 O at 1.53–1.56 Å
P ×2 at 0.4586 0.6572 0.2931; neighbours 4 O at 1.52–1.56 Å
P ×2 at 0.1130 0.9555 0.3464; neighbours 4 O at 1.52–1.55 Å
O ×2 at 0.7759 0.7978 0.9032; neighbours 1 P at 1.56 Å, 2 Li at 2.00–2.03 Å, 1 Cr at 2.13 Å
O ×2 at 0.1536 0.7019 0.6725; neighbours 1 P at 1.54 Å, 1 Cr at 2.00 Å, 1 Li at 2.15 Å
O ×2 at 0.0403 0.6751 0.8861; neighbours 1 P at 1.52 Å, 1 Li at 1.97 Å, 1 Cr at 2.02 Å
O ×2 at 0.8314 0.8598 0.6033; neighbours 1 P at 1.53 Å, 1 Li at 1.87 Å, 1 Cr at 2.03 Å
O ×2 at 0.4110 0.4132 0.7469; neighbours 1 P at 1.53 Å, 2 Cr at 2.06–2.32 Å
O ×2 at 0.7193 0.4221 0.8550; neighbours 1 P at 1.54 Å, 1 Li at 2.06 Å, 1 Cr at 2.09 Å
O ×2 at 0.0679 0.1053 0.6644; neighbours 1 P at 1.52 Å, 1 Cr at 1.98 Å, 1 Li at 2.45 Å
O ×2 at 0.0762 0.4308 0.7344; neighbours 1 P at 1.52 Å, 1 Cr at 2.04 Å, 1 Li at 2.47 Å
O ×2 at 0.5279 0.7286 0.9851; neighbours 1 P at 1.53 Å, 1 Cr at 2.01 Å
O ×2 at 0.6909 0.0179 0.0339; neighbours 1 P at 1.54 Å, 1 Li at 2.00 Å, 1 Cr at 2.06 Å
O ×2 at 0.5105 0.1605 0.7022; neighbours 1 P at 1.56 Å, 2 Cr at 2.07–2.11 Å
O ×2 at 0.1105 0.8951 0.1741; neighbours 1 P at 1.54 Å, 2 Cr at 1.99–2.35 Å, 1 Li at 2.43 Å
O ×2 at 0.5025 0.1491 0.2557; neighbours 1 P at 1.54 Å, 1 Cr at 2.01 Å, 1 Li at 2.26 Å
O ×2 at 0.8489 0.5566 0.5820; neighbours 1 P at 1.57 Å, 2 Cr at 2.02–2.13 Å, 1 Li at 2.11 Å
O ×2 at 0.4710 0.6369 0.4613; neighbours 1 P at 1.52 Å, 1 Cr at 2.00 Å, 1 Li at 2.07 Å
O ×2 at 0.2498 0.8973 0.4711; neighbours 1 P at 1.55 Å, 2 Cr at 2.09–2.47 Å, 1 Li at 2.21 Å
Volume 607.0 Å³ per formula unit, formation energy -2.417 eV/atom

---

Polymorphs of CrP4O12 (±11 kJ/mol)

1) P2_1, 235.4 Å³ per formula unit, relative energy 4.3 kJ/mol; a = 5.042 Å, b = 13.259 Å, c = 7.182 Å, β = 101.3 °
   Cr: 6 O at 1.81–1.93 Å
   P: 4 O at 1.44–1.62 Å
   O: 1 to 2 P at 1.44–1.62 Å, 0 to 1 Cr at 1.81–1.93 Å

2) P-1, 205.3 Å³ per formula unit, relative energy 10.9 kJ/mol; a = 7.247 Å, b = 8.084 Å, c = 8.097 Å, α = 110.7 °, β = 104.8 °, γ = 99.8 °
   Cr: 6 O at 1.79–1.95 Å
   P: 4 O at 1.44–1.61 Å
   O: 1 to 2 P at 1.44–1.61 Å, 0 to 1 Cr at 1.79–1.95 Å

3) C2/m, 255.6 Å³ per formula unit, relative energy 38.5 kJ/mol; a = 16.663 Å, b = 12.392 Å, c = 5.068 Å, β = 102.3 °
   Cr: 6 O at 1.82–1.93 Å
   P: 4 O at 1.44–1.62 Å
   O: 1 to 2 P at 1.44–1.62 Å, 0 to 1 Cr at 1.82–1.93 Å

4) P2_1/c, 222.5 Å³ per formula unit, relative energy 0.0 kJ/mol; a = 7.984 Å, b = 8.797 Å, c = 14.928 Å, β = 121.9 °
   Cr: 6 O at 1.80–1.94 Å
   P: 4 O at 1.44–1.63 Å
   O: 1 to 2 P at 1.44–1.63 Å, 0 to 1 Cr at 1.80–1.94 Å

5) C2/c, 198.0 Å³ per formula unit, relative energy 27.0 kJ/mol; a = 11.406 Å, b = 8.084 Å, c = 9.614 Å, β = 116.7 °
   Cr: 6 O at 1.84–1.95 Å
   P: 4 O at 1.44–1.62 Å
   O: 1 to 2 P at 1.44–1.62 Å, 0 to 1 Cr at 1.84–1.95 Å

6) C2/c, 198.9 Å³ per formula unit, relative energy 30.3 kJ/mol; a = 7.907 Å, b = 11.010 Å, c = 9.148 Å, β = 92.2 °
   Cr: 6 O at 1.82–1.94 Å
   P: 4 O at 1.44–1.62 Å
   O: 1 to 2 P at 1.44–1.62 Å, 0 to 1 Cr at 1.82–1.94 Å

---

Crystal structures (±1.2 kcal/mol per atom)

Li3CrP2O8
Space group P1 (No. 1), 56 atoms in the conventional cell
Cell: a = 7.904 Å, b = 8.302 Å, c = 10.078 Å, α = 89.57 °, β = 89.93 °, γ = 73.79 °
Li ×1 at 0.6667 0.8293 0.8663; neighbours 4 O at 1.95–2.14 Å
Li ×1 at 0.4778 0.7705 0.5665; neighbours 4 O at 1.94–2.02 Å
Li ×1 at 0.5333 0.7223 0.0819; neighbours 4 O at 1.81–2.10 Å
Li ×1 at 0.3416 0.6714 0.3478; neighbours 4 O at 1.85–1.98 Å
Li ×1 at 0.3034 0.6752 0.8158; neighbours 4 O at 1.89–2.42 Å
Li ×1 at 0.6258 0.3832 0.1707; neighbours 3 O at 1.80–1.95 Å
Li ×1 at 0.6515 0.3273 0.6530; neighbours 4 O at 1.86–2.08 Å
Li ×1 at 0.1804 0.3526 0.8532; neighbours 4 O at 1.87–2.12 Å
Li ×1 at 0.8423 0.1318 0.3474; neighbours 4 O at 1.89–1.96 Å
Li ×1 at 0.5248 0.2117 0.4196; neighbours 4 O at 1.92–2.00 Å
Li ×1 at 0.3539 0.1719 0.1404; neighbours 4 O at 1.86–2.07 Å
Li ×1 at 0.3911 0.1123 0.6747; neighbours 3 O at 1.87 Å
Cr ×1 at 0.1134 0.8749 0.1566; neighbours 5 O at 1.89–2.06 Å
Cr ×1 at 0.8855 0.6249 0.6526; neighbours 5 O at 1.91–2.04 Å
Cr ×1 at 0.1151 0.3725 0.3393; neighbours 5 O at 1.89–2.02 Å
Cr ×1 at 0.8868 0.1294 0.8461; neighbours 5 O at 1.87–1.99 Å
P ×1 at 0.7917 0.9398 0.5832; neighbours 4 O at 1.49–1.58 Å
P ×1 at 0.2784 0.9809 0.9147; neighbours 4 O at 1.51–1.57 Å
P ×1 at 0.7205 0.5094 0.4152; neighbours 4 O at 1.51–1.58 Å
P ×1 at 0.7880 0.4446 0.9158; neighbours 4 O at 1.49–1.57 Å
P ×1 at 0.1997 0.5668 0.0795; neighbours 4 O at 1.50–1.57 Å
P ×1 at 0.2873 0.4753 0.5848; neighbours 4 O at 1.51–1.57 Å
P ×1 at 0.7121 0.0228 0.0939; neighbours 4 O at 1.48–1.58 Å
P ×1 at 0.2253 0.0547 0.4145; neighbours 4 O at 1.49–1.57 Å
O ×1 at 0.7639 0.0044 0.9424; neighbours 1 P at 1.58 Å, 1 Cr at 1.87 Å, 1 Li at 1.98 Å
O ×1 at 0.6779 0.8363 0.6547; neighbours 1 P at 1.58 Å, 2 Li at 2.02–2.14 Å, 1 Cr at 2.04 Å
O ×1 at 0.9680 0.7985 0.5735; neighbours 1 P at 1.55 Å, 1 Cr at 1.91 Å
O ×1 at 0.3141 0.9916 0.5429; neighbours 1 P at 1.49 Å, 2 Li at 1.87–1.94 Å
O ×1 at 0.6421 0.8793 0.1275; neighbours 1 P at 1.48 Å, 1 Li at 1.81 Å
O ×1 at 0.1098 0.9537 0.8523; neighbours 1 P at 1.55 Å, 1 Cr at 1.95 Å, 1 Li at 2.42 Å
O ×1 at 0.2019 0.9095 0.3306; neighbours 1 P at 1.53 Å, 1 Cr at 1.94 Å, 1 Li at 1.98 Å
O ×1 at 0.4263 0.8185 0.8974; neighbours 1 P at 1.53 Å, 3 Li at 1.92–2.10 Å
O ×1 at 0.5680 0.6645 0.3995; neighbours 1 P at 1.51 Å, 2 Li at 1.85–1.95 Å
O ×1 at 0.8149 0.5916 0.8318; neighbours 1 P at 1.54 Å, 1 Cr at 1.93 Å, 1 Li at 2.03 Å
O ×1 at 0.8889 0.5277 0.3473; neighbours 1 P at 1.54 Å, 1 Cr at 1.89 Å
O ×1 at 0.3552 0.6151 0.6367; neighbours 1 P at 1.51 Å, 2 Li at 1.89–1.95 Å
O ×1 at 0.6988 0.5093 0.0430; neighbours 1 P at 1.49 Å, 2 Li at 1.84–1.93 Å
O ×1 at 0.0229 0.7069 0.0839; neighbours 1 P at 1.55 Å, 1 Cr at 1.89 Å
O ×1 at 0.3206 0.6605 0.1520; neighbours 1 P at 1.57 Å, 2 Li at 1.98–2.02 Å, 1 Cr at 2.06 Å
O ×1 at 0.7641 0.4811 0.5678; neighbours 1 P at 1.58 Å, 1 Cr at 1.93 Å, 1 Li at 1.94 Å
O ×1 at 0.2378 0.5056 0.4343; neighbours 1 P at 1.57 Å, 1 Cr at 1.92 Å, 1 Li at 1.98 Å
O ×1 at 0.6916 0.3400 0.8339; neighbours 1 P at 1.55 Å, 1 Li at 1.86 Å, 1 Cr at 1.99 Å
O ×1 at 0.9691 0.3073 0.9326; neighbours 1 P at 1.57 Å, 1 Li at 1.98 Å, 1 Cr at 1.98 Å
O ×1 at 0.2581 0.5173 0.9407; neighbours 1 P at 1.50 Å, 2 Li at 1.87–1.91 Å
O ×1 at 0.6735 0.3552 0.3603; neighbours 1 P at 1.54 Å, 3 Li at 1.95–1.98 Å
O ×1 at 0.1208 0.4628 0.6626; neighbours 1 P at 1.56 Å, 1 Cr at 1.97 Å, 1 Li at 2.12 Å
O ×1 at 0.1932 0.4137 0.1635; neighbours 1 P at 1.54 Å, 1 Cr at 1.93 Å, 1 Li at 2.07 Å
O ×1 at 0.4273 0.3056 0.5953; neighbours 1 P at 1.53 Å, 3 Li at 1.88–2.00 Å
O ×1 at 0.5808 0.1915 0.1199; neighbours 1 P at 1.52 Å, 2 Li at 1.80–1.86 Å
O ×1 at 0.8066 0.0817 0.6752; neighbours 1 P at 1.53 Å, 1 Cr at 1.92 Å, 1 Li at 2.08 Å
O ×1 at 0.8839 0.0292 0.1712; neighbours 1 P at 1.58 Å, 1 Cr at 1.91 Å, 1 Li at 1.96 Å
O ×1 at 0.3256 0.1293 0.8532; neighbours 1 P at 1.51 Å, 2 Li at 1.87–1.89 Å
O ×1 at 0.7168 0.0158 0.4539; neighbours 1 P at 1.49 Å, 2 Li at 1.89–1.92 Å
O ×1 at 0.0426 0.1894 0.4273; neighbours 1 P at 1.57 Å, 1 Li at 1.95 Å, 1 Cr at 1.97 Å
O ×1 at 0.3224 0.1653 0.3351; neighbours 1 P at 1.57 Å, 2 Li at 1.95–1.98 Å, 1 Cr at 2.02 Å
O ×1 at 0.2398 0.0121 0.0664; neighbours 1 P at 1.57 Å, 1 Cr at 1.93 Å, 1 Li at 1.95 Å
Volume 158.8 Å³ per formula unit, formation energy -812 kcal/mol

CdH6P2O7
Space group P-1 (No. 2), 32 atoms in the conventional cell
Cell: a = 6.737 Å, b = 7.432 Å, c = 7.941 Å, α = 113.81 °, β = 110.87 °, γ = 94.68 °
Cd ×2 at 0.5748 0.7665 0.8763; neighbours 6 O at 2.25–2.33 Å
P ×2 at 0.1136 0.7553 0.9698; neighbours 1 H at 1.39 Å, 3 O at 1.51–1.56 Å
P ×2 at 0.6895 0.7533 0.3386; neighbours 1 H at 1.39 Å, 3 O at 1.50–1.59 Å
H ×2 at 0.1331 0.5564 0.9050; neighbours 1 P at 1.39 Å
H ×2 at 0.6341 0.9299 0.4350; neighbours 1 P at 1.39 Å
H ×2 at 0.8963 0.7572 0.6236; neighbours 1 O at 1.00 Å
H ×2 at 0.3716 0.6601 0.4446; neighbours 1 O at 0.98 Å
H ×2 at 0.2001 0.7363 0.5318; neighbours 1 O at 0.97 Å
H ×2 at 0.9931 0.8116 0.2003; neighbours 1 O at 1.00 Å
O ×2 at 0.7500 0.7630 0.1764; neighbours 1 P at 1.51 Å, 1 Cd at 2.26 Å
O ×2 at 0.3086 0.8793 0.9766; neighbours 1 P at 1.51 Å, 2 Cd at 2.30–2.33 Å
O ×2 at 0.1096 0.2470 0.1702; neighbours 1 P at 1.51 Å, 1 Cd at 2.29 Å
O ×2 at 0.8628 0.1687 0.8081; neighbours 1 H at 1.00 Å, 1 P at 1.56 Å
O ×2 at 0.6468 0.2646 0.4314; neighbours 2 H at 0.97 Å, 1 Cd at 2.27 Å
O ×2 at 0.5061 0.5759 0.2730; neighbours 1 P at 1.50 Å, 1 Cd at 2.25 Å
O ×2 at 0.9116 0.7591 0.5042; neighbours 1 H at 1.00 Å, 1 P at 1.59 Å
Volume 163.9 Å³ per formula unit, formation energy -560 kcal/mol

Sm3Dy
Space group P6_3/mmc (No. 194), 8 atoms in the conventional cell
Cell: a = 7.173 Å, c = 5.745 Å
Sm ×6 at 0.1675 0.3351 0.2500; neighbours 4 Dy at 3.53–3.59 Å, 8 Sm at 3.55–3.60 Å
Dy ×2 at 0.3333 0.6667 0.7500; neighbours 12 Sm at 3.53–3.59 Å
Volume 128.0 Å³ per formula unit, formation energy 1 kcal/mol
Same arrangement of atoms: RbAc3, Mg3Fe, Co3Sn, Y3Pu

Sr10Fe5Mo4WO30
Space group P-1 (No. 2), 50 atoms in the conventional cell
Cell: a = 5.564 Å, b = 7.825 Å, c = 14.689 Å, α = 105.45 °, β = 100.31 °, γ = 90.00 °
Sr ×2 at 0.8990 0.1467 0.7977; neighbours 12 O at 2.59–3.01 Å
Sr ×2 at 0.2996 0.5503 0.5996; neighbours 12 O at 2.61–2.97 Å
Sr ×2 at 0.7002 0.9505 0.4006; neighbours 12 O at 2.62–2.99 Å
Sr ×2 at 0.1017 0.3489 0.2023; neighbours 12 O at 2.60–3.02 Å
Sr ×2 at 0.4998 0.7538 0.9997; neighbours 12 O at 2.59–3.00 Å
Fe ×1 at 0.0000 0.0000 0.0000; neighbours 6 O at 2.00–2.04 Å
Fe ×2 at 0.3980 0.3985 0.7974; neighbours 6 O at 1.98–2.07 Å
Fe ×2 at 0.7997 0.7999 0.5996; neighbours 6 O at 2.01 Å
Mo ×2 at 0.3995 0.9000 0.8000; neighbours 6 O at 1.93–1.95 Å
Mo ×2 at 0.7997 0.2998 0.5998; neighbours 6 O at 1.93 Å
W ×1 at 0.0000 0.5000 0.0000; neighbours 6 O at 1.91 Å
O ×2 at 0.6944 0.9486 0.8988; neighbours 1 Mo at 1.95 Å, 1 Fe at 2.01 Å, 4 Sr at 2.73–2.78 Å
O ×2 at 0.0930 0.3498 0.6987; neighbours 1 Mo at 1.94 Å, 1 Fe at 1.99 Å, 4 Sr at 2.75–2.78 Å
O ×2 at 0.4941 0.7501 0.4980; neighbours 1 Mo at 1.94 Å, 1 Fe at 2.01 Å, 4 Sr at 2.76–2.77 Å
O ×2 at 0.8948 0.1487 0.2979; neighbours 1 Mo at 1.94 Å, 1 Fe at 2.02 Å, 4 Sr at 2.74–2.77 Å
O ×2 at 0.2915 0.5466 0.0963; neighbours 1 W at 1.92 Å, 1 Fe at 2.07 Å, 4 Sr at 2.77–2.81 Å
O ×2 at 0.4248 0.6483 0.7882; neighbours 1 Mo at 1.94 Å, 1 Fe at 2.00 Å, 4 Sr at 2.61–2.96 Å
O ×2 at 0.8253 0.0489 0.5882; neighbours 1 Mo at 1.93 Å, 1 Fe at 2.01 Å, 4 Sr at 2.62–2.96 Å
O ×2 at 0.2259 0.4489 0.3882; neighbours 1 Mo at 1.93 Å, 1 Fe at 2.01 Å, 4 Sr at 2.60–2.96 Å
O ×2 at 0.6244 0.8469 0.1861; neighbours 1 Mo at 1.94 Å, 1 Fe at 2.00 Å, 4 Sr at 2.60–2.99 Å
O ×2 at 0.0254 0.2508 0.9854; neighbours 1 W at 1.91 Å, 1 Fe at 2.04 Å, 4 Sr at 2.61–3.02 Å
O ×2 at 0.8065 0.5139 0.0968; neighbours 1 W at 1.91 Å, 1 Fe at 2.06 Å, 4 Sr at 2.62–3.01 Å
O ×2 at 0.2022 0.9174 0.8984; neighbours 1 Mo at 1.94 Å, 1 Fe at 2.00 Å, 4 Sr at 2.59–2.96 Å
O ×2 at 0.6038 0.3184 0.6985; neighbours 1 Mo at 1.94 Å, 1 Fe at 1.98 Å, 4 Sr at 2.61–2.97 Å
O ×2 at 0.0032 0.7183 0.4978; neighbours 1 Mo at 1.93 Å, 1 Fe at 2.01 Å, 4 Sr at 2.62–2.95 Å
O ×2 at 0.4043 0.1183 0.2979; neighbours 1 Mo at 1.93 Å, 1 Fe at 2.02 Å, 4 Sr at 2.59–2.96 Å
Volume 605.7 Å³ per formula unit, formation energy -3015 kcal/mol

Be15Ta6Cu8
Space group Fm-3m (No. 225), 116 atoms in the conventional cell
Cell: a = 10.765 Å
Ta ×24 at 0.0000 0.0000 0.6923; neighbours 9 Be at 2.64–3.31 Å, 4 Cu at 2.73 Å, 5 Ta at 2.93–4.14 Å
Be ×4 at 0.0000 0.0000 0.0000; neighbours 8 Cu at 2.28 Å, 6 Ta at 3.31 Å
Be ×24 at 0.2500 0.2500 0.0000; neighbours 4 Be at 2.20 Å, 4 Cu at 2.35 Å, 4 Ta at 2.76 Å
Be ×32 at 0.1726 0.3274 0.1726; neighbours 6 Be at 2.20–2.36 Å, 3 Cu at 2.33 Å, 3 Ta at 2.64 Å
Cu ×32 at 0.8776 0.1224 0.8776; neighbours 7 Be at 2.28–2.35 Å, 3 Cu at 2.64 Å, 3 Ta at 2.73 Å
Volume 311.9 Å³ per formula unit, formation energy -126 kcal/mol

FeOF
Space group P2/m (No. 10), 12 atoms in the conventional cell
Cell: a = 4.634 Å, b = 3.014 Å, c = 9.253 Å, β = 90.69 °
Fe ×1 at 0.0000 0.0000 0.5000; neighbours 4 O at 1.96 Å, 2 F at 2.06 Å
Fe ×1 at 0.0000 0.0000 0.0000; neighbours 2 O at 1.88 Å, 4 F at 2.01 Å
Fe ×2 at 0.5662 0.5000 0.7502; neighbours 3 O at 1.84–1.91 Å, 3 F at 2.08–2.20 Å
O ×2 at 0.1938 0.5000 0.4065; neighbours 3 Fe at 1.84–1.96 Å
O ×2 at 0.2893 0.0000 0.1443; neighbours 3 Fe at 1.88–1.91 Å
F ×2 at 0.2011 0.5000 0.8993; neighbours 3 Fe at 2.01–2.20 Å
F ×2 at 0.3082 0.0000 0.6629; neighbours 3 Fe at 2.06–2.08 Å
Volume 32.3 Å³ per formula unit, formation energy -143 kcal/mol